Relaxed crystal structures (calculated, ±0.07 eV/atom)

### ZnN4I6
Space group P1 (No. 1), 33 atoms in the conventional cell
Cell: a = 9.246 Å, b = 9.284 Å, c = 15.681 Å, α = 89.79 °, β = 89.96 °, γ = 60.20 °
Zn ×1 at 0.6172 0.3826 0.5009; neighbours 2 I at 2.41 Å
Zn ×1 at 0.3821 0.0007 0.1667; neighbours 2 I at 2.41 Å
Zn ×1 at 0.0008 0.6181 0.8327; neighbours 2 I at 2.41 Å
I ×1 at 0.6758 0.4765 0.6329; neighbours 1 Zn at 2.41 Å
I ×1 at 0.4747 0.8482 0.2990; neighbours 1 Zn at 2.41 Å
I ×1 at 0.8445 0.6828 0.9639; neighbours 1 Zn at 2.41 Å
I ×1 at 0.1562 0.5238 0.7015; neighbours 1 Zn at 2.41 Å
I ×1 at 0.5273 0.3197 0.3687; neighbours 1 Zn at 2.41 Å
I ×1 at 0.3233 0.1521 0.0339; neighbours 1 Zn at 2.41 Å
I ×1 at 0.3969 0.8706 0.5570; neighbours 1 I at 2.70 Å
I ×1 at 0.8712 0.7320 0.2230; neighbours 1 I at 2.70 Å
I ×1 at 0.7347 0.3977 0.8904; neighbours 1 I at 2.70 Å
I ×1 at 0.2661 0.1304 0.7763; neighbours 1 I at 2.70 Å
I ×1 at 0.1312 0.6019 0.4429; neighbours 1 I at 2.70 Å
I ×1 at 0.6021 0.2695 0.1102; neighbours 1 I at 2.70 Å
I ×1 at 0.8118 0.7883 0.4944; neighbours 1 I at 2.70 Å
I ×1 at 0.7868 0.4050 0.1618; neighbours 1 I at 2.70 Å
I ×1 at 0.3930 0.8124 0.8281; neighbours 1 I at 2.70 Å
I ×1 at 0.6063 0.2068 0.8393; neighbours 1 I at 2.70 Å
I ×1 at 0.2095 0.1890 0.5053; neighbours 1 I at 2.70 Å
I ×1 at 0.1915 0.5957 0.1715; neighbours 1 I at 2.70 Å
N ×1 at 0.9573 0.0233 0.6304; neighbours 1 N at 1.10 Å
N ×1 at 0.0201 0.0191 0.2967; neighbours 1 N at 1.10 Å
N ×1 at 0.0178 0.9645 0.9727; neighbours 1 N at 1.10 Å
N ×1 at 0.9807 0.9784 0.6966; neighbours 1 N at 1.10 Å
N ×1 at 0.9815 0.0367 0.3639; neighbours 1 N at 1.10 Å
N ×1 at 0.0393 0.9821 0.0398; neighbours 1 N at 1.10 Å
N ×1 at 0.5498 0.1647 0.6069
N ×1 at 0.1664 0.2829 0.2735
N ×1 at 0.2859 0.5453 0.9393
N ×1 at 0.7149 0.8314 0.7272
N ×1 at 0.8344 0.4505 0.3934
N ×1 at 0.4493 0.7170 0.0590
Volume 389.3 Å³ per formula unit, formation energy 0.780 eV/atom

---

### FeO2
Space group P-3m1 (No. 164), 3 atoms in the conventional cell
Cell: a = 2.814 Å, c = 4.401 Å
Fe ×1 at 0.0000 0.0000 0.5000; neighbours 6 O at 1.88 Å
O ×2 at 0.3333 0.6667 0.2830; neighbours 3 Fe at 1.88 Å
Volume 30.2 Å³ per formula unit, formation energy -1.156 eV/atom
Same arrangement of atoms: YbI2, MnBr2, ZrS2, SnSe2

---

### Na7MgSi3Ge3P3O24
Space group P1 (No. 1), 123 atoms in the conventional cell
Cell: a = 8.624 Å, b = 8.625 Å, c = 21.138 Å, α = 89.55 °, β = 89.76 °, γ = 60.10 °
Na: neighbours 6 to 8 O at 2.19–2.99 Å
Mg: neighbours 6 O at 1.95–2.19 Å
Si: neighbours 4 O at 1.57–1.66 Å
Ge: neighbours 6 O at 1.76–2.17 Å
P: neighbours 4 O at 1.48–1.57 Å
O: neighbours 0 to 1 P at 1.48–1.57 Å, 0 to 1 Mg at 1.95–2.19 Å, 1 to 3 Na at 2.19–2.99 Å, 0 to 1 Ge at 1.76–2.17 Å, 0 to 1 Si at 1.57–1.66 Å
Volume 454.3 Å³ per formula unit, formation energy -2.526 eV/atom

---

### NaCaGdWO6
Space group F-43m (No. 216), 40 atoms in the conventional cell
Cell: a = 8.241 Å
Na ×4 at 0.7500 0.7500 0.2500; neighbours 12 O at 2.92 Å
Ca ×4 at 0.7500 0.7500 0.7500; neighbours 12 O at 2.92 Å
Gd ×4 at 0.0000 0.5000 0.0000; neighbours 6 O at 2.22 Å
W ×4 at 0.0000 0.5000 0.5000; neighbours 6 O at 1.90 Å
O ×24 at 0.7311 0.0000 0.5000; neighbours 1 W at 1.90 Å, 1 Gd at 2.22 Å, 2 Na at 2.92 Å, 2 Ca at 2.92 Å
Volume 139.9 Å³ per formula unit, formation energy -2.760 eV/atom
Same arrangement of atoms: SrNdFeHfO6, SrSmHfTiO6, SrHfSnNbO6, BaMgLaNbO6

---

### Sr2CoTbO6
Space group Fm-3m (No. 225), 40 atoms in the conventional cell
Cell: a = 7.924 Å
Sr ×8 at 0.7500 0.7500 0.7500; neighbours 12 O at 2.80 Å
Tb ×4 at 0.0000 0.0000 0.0000; neighbours 6 O at 2.09 Å
Co ×4 at 0.0000 0.0000 0.5000; neighbours 6 O at 1.87 Å
O ×24 at 0.7357 0.0000 0.0000; neighbours 1 Co at 1.87 Å, 1 Tb at 2.09 Å, 4 Sr at 2.80 Å
Volume 124.4 Å³ per formula unit, formation energy -2.619 eV/atom
Same arrangement of atoms: Rb2TmAuCl6, Cs2RbSbCl6, K2GdAuCl6, Rb2KTlF6

---

### ZnH14C2N8Cl4
Space group P2_1/c (No. 14), 116 atoms in the conventional cell
Cell: a = 7.597 Å, b = 23.569 Å, c = 7.364 Å, β = 97.49 °
Zn ×4 at 0.3750 0.6325 0.1130; neighbours 4 Cl at 2.26–2.29 Å
H ×4 at 0.1374 0.3678 0.4921; neighbours 1 N at 1.01 Å
H ×4 at 0.1356 0.5250 0.2045; neighbours 1 N at 1.01 Å
H ×4 at 0.2580 0.0308 0.9500; neighbours 1 N at 1.02 Å
H ×4 at 0.7508 0.1715 0.0081; neighbours 1 N at 1.02 Å
H ×4 at 0.2137 0.6675 0.7061; neighbours 1 N at 1.02 Å
H ×4 at 0.6626 0.7658 0.4162; neighbours 1 N at 1.01 Å
H ×4 at 0.1175 0.7568 0.5768; neighbours 1 N at 1.01 Å
H ×4 at 0.2379 0.4288 0.2680; neighbours 1 N at 1.02 Å
H ×4 at 0.3213 0.5507 0.7061; neighbours 1 N at 1.01 Å
H ×4 at 0.8719 0.5646 0.0902; neighbours 1 N at 1.01 Å
H ×4 at 0.8783 0.4220 0.3902; neighbours 1 N at 1.01 Å
H ×4 at 0.8590 0.8034 0.4758; neighbours 1 N at 1.01 Å
H ×4 at 0.3231 0.4599 0.8411; neighbours 1 N at 1.01 Å
H ×4 at 0.3338 0.3321 0.5733; neighbours 1 N at 1.01 Å
C ×4 at 0.8943 0.4933 0.2441; neighbours 3 N at 1.33 Å
C ×4 at 0.1188 0.2824 0.5071; neighbours 3 N at 1.33 Å
N ×4 at 0.0702 0.4927 0.2567; neighbours 1 H at 1.01 Å, 1 C at 1.33 Å, 1 N at 1.40 Å
N ×4 at 0.1962 0.4679 0.8620; neighbours 2 H at 1.01 Å, 1 C at 1.33 Å
N ×4 at 0.1678 0.4499 0.3557; neighbours 2 H at 1.02 Å, 1 N at 1.40 Å
N ×4 at 0.1524 0.8312 0.0750; neighbours 2 H at 1.02 Å, 1 N at 1.40 Å
N ×4 at 0.1909 0.5439 0.6640; neighbours 2 H at 1.01 Å, 1 C at 1.33 Å
N ×4 at 0.0543 0.7808 0.0532; neighbours 1 H at 1.01 Å, 1 C at 1.33 Å, 1 N at 1.40 Å
N ×4 at 0.7988 0.6682 0.4640; neighbours 2 H at 1.01 Å, 1 C at 1.33 Å
N ×4 at 0.7936 0.7339 0.9621; neighbours 2 H at 1.01 Å, 1 C at 1.33 Å
Cl ×4 at 0.5521 0.0627 0.1778; neighbours 1 Zn at 2.27 Å
Cl ×4 at 0.4708 0.3778 0.1267; neighbours 1 Zn at 2.26 Å
Cl ×4 at 0.0771 0.6271 0.0122; neighbours 1 Zn at 2.29 Å
Cl ×4 at 0.4076 0.7828 0.7575; neighbours 1 Zn at 2.26 Å
Volume 326.9 Å³ per formula unit, formation energy -0.406 eV/atom

---

### Mg3Zr
Space group Pmm2 (No. 25), 4 atoms in the conventional cell
Cell: a = 3.033 Å, b = 5.090 Å, c = 5.801 Å
Mg ×1 at 0.5000 0.5000 0.6527; neighbours 8 Mg at 3.03–3.18 Å, 4 Zr at 3.25–3.29 Å
Mg ×1 at 0.5000 0.0000 0.3385; neighbours 8 Mg at 3.03–3.35 Å, 4 Zr at 3.15 Å
Mg ×1 at 0.0000 0.0000 0.8526; neighbours 10 Mg at 3.03–3.35 Å, 2 Zr at 3.10 Å
Zr ×1 at 0.0000 0.5000 0.1563; neighbours 2 Zr at 3.03 Å, 10 Mg at 3.10–3.29 Å
Volume 89.5 Å³ per formula unit, formation energy 0.123 eV/atom

---

### UAs
Space group Pm-3m (No. 221), 2 atoms in the conventional cell
Cell: a = 3.505 Å
U ×1 at 0.0000 0.0000 0.0000; neighbours 8 As at 3.04 Å, 6 U at 3.51 Å
As ×1 at 0.5000 0.5000 0.5000; neighbours 8 U at 3.04 Å
Volume 43.1 Å³ per formula unit, formation energy -0.916 eV/atom
Same arrangement of atoms: YIn, MgYb, SmTl, BeTi